## Relaxed crystal structures (calculated, ±0.05 eV/atom)

Ho4C7
Space group P2_1/c (No. 14), 44 atoms in the conventional cell
Cell: a = 3.647 Å, b = 12.438 Å, c = 13.663 Å, β = 98.68 °
Ho ×4 at 0.3016 0.9855 0.1076; neighbours 7 C at 2.48–2.85 Å, 12 Ho at 3.42–4.47 Å
Ho ×4 at 0.1246 0.9614 0.3818; neighbours 12 C at 2.41–3.21 Å, 11 Ho at 3.52–4.44 Å
Ho ×4 at 0.8694 0.1966 0.2096; neighbours 10 C at 2.37–3.28 Å, 11 Ho at 3.46–4.80 Å
Ho ×4 at 0.2644 0.2376 0.9923; neighbours 7 C at 2.44–3.01 Å, 12 Ho at 3.46–4.80 Å
C ×4 at 0.2077 0.8835 0.9498; neighbours 6 Ho at 2.37–2.63 Å
C ×4 at 0.1643 0.3590 0.3258; neighbours 1 C at 1.31 Å, 5 Ho at 2.55–3.14 Å
C ×4 at 0.7560 0.1115 0.4531; neighbours 1 C at 1.32 Å, 5 Ho at 2.41–3.01 Å
C ×4 at 0.4118 0.0835 0.2706; neighbours 1 C at 1.33 Å, 5 Ho at 2.43–3.19 Å
C ×4 at 0.3796 0.3299 0.1519; neighbours 1 C at 1.35 Å, 5 Ho at 2.44–2.70 Å
C ×4 at 0.5870 0.1061 0.3605; neighbours 2 C at 1.32 Å, 5 Ho at 2.51–3.28 Å
C ×4 at 0.3071 0.3493 0.2441; neighbours 2 C at 1.31–1.35 Å, 5 Ho at 2.48–3.21 Å
Volume 153.2 Å³ per formula unit, formation energy −0.433 eV/atom

Na2Zr2Si2SO12
Space group Cc (No. 9), 76 atoms in the conventional cell
Cell: a = 15.566 Å, b = 9.013 Å, c = 9.171 Å, β = 125.34 °
Na ×4 at 0.8159 0.5589 0.2436; neighbours 7 O at 2.38–2.99 Å
Na ×4 at 0.2214 0.2477 0.4959; neighbours 6 O at 2.31–2.87 Å
Zr ×4 at 0.4009 0.2424 0.9355; neighbours 6 O at 1.97–2.26 Å
Zr ×4 at 0.6070 0.7486 0.0641; neighbours 6 O at 1.98–2.23 Å
Si ×4 at 0.0009 0.4570 0.2416; neighbours 4 O at 1.60–1.63 Å
Si ×4 at 0.6525 0.3996 0.2665; neighbours 4 O at 1.62 Å
S ×4 at 0.8540 0.9020 0.2439; neighbours 4 O at 1.45–1.48 Å
O ×4 at 0.8446 0.8610 0.0818; neighbours 1 S at 1.45 Å, 1 Zr at 2.25 Å
O ×4 at 0.9225 0.5493 0.0575; neighbours 1 Si at 1.63 Å, 1 Zr at 1.99 Å, 2 Na at 2.54–2.99 Å
O ×4 at 0.0378 0.8390 0.1025; neighbours 1 Si at 1.62 Å, 1 Zr at 1.97 Å
O ×4 at 0.1687 0.1332 0.9551; neighbours 1 Si at 1.62 Å, 1 Zr at 2.03 Å, 1 Na at 2.38 Å
O ×4 at 0.0581 0.4233 0.9033; neighbours 1 Si at 1.62 Å, 1 Zr at 1.98 Å
O ×4 at 0.9560 0.1452 0.9038; neighbours 1 S at 1.47 Å, 1 Zr at 2.13 Å
O ×4 at 0.2430 0.1809 0.7580; neighbours 1 Si at 1.63 Å, 1 Zr at 2.09 Å, 2 Na at 2.31–2.48 Å
O ×4 at 0.9225 0.6467 0.7620; neighbours 1 Si at 1.63 Å, 1 Zr at 2.00 Å, 2 Na at 2.43–2.78 Å
O ×4 at 0.3408 0.4380 0.7466; neighbours 1 S at 1.46 Å, 1 Zr at 2.26 Å, 1 Na at 2.60 Å
O ×4 at 0.7731 0.8239 0.2514; neighbours 1 S at 1.48 Å, 1 Zr at 2.23 Å, 2 Na at 2.49–2.87 Å
O ×4 at 0.0839 0.3563 0.2362; neighbours 1 Si at 1.60 Å, 1 Zr at 2.05 Å, 1 Na at 2.31 Å
O ×4 at 0.6635 0.5777 0.2509; neighbours 1 Si at 1.63 Å, 1 Zr at 2.08 Å, 2 Na at 2.42 Å
Volume 262.4 Å³ per formula unit, formation energy −2.875 eV/atom

Sr2FeSnO6
Space group Cm (No. 8), 80 atoms in the conventional cell
Cell: a = 15.550 Å, b = 8.002 Å, c = 11.055 Å, β = 134.70 °
Sr ×4 at 0.0104 0.2478 0.4998; neighbours 12 O at 2.61–3.21 Å
Sr ×4 at 0.2536 0.7513 0.9980; neighbours 12 O at 2.57–3.03 Å
Sr ×4 at 0.2456 0.2516 0.5007; neighbours 12 O at 2.58–3.05 Å
Sr ×4 at 0.4891 0.7498 1.0000; neighbours 12 O at 2.59–3.18 Å
Fe ×2 at 0.2508 0.0000 0.7505; neighbours 6 O at 1.87–1.94 Å
Fe ×2 at 0.0007 0.0000 0.2510; neighbours 6 O at 1.85–2.14 Å
Fe ×2 at 0.9980 0.5000 0.2475; neighbours 6 O at 1.89–2.11 Å
Fe ×2 at 0.2483 0.5000 0.7479; neighbours 6 O at 1.84–2.11 Å
Sn ×2 at 0.2490 0.5000 0.2484; neighbours 6 O at 2.00–2.08 Å
Sn ×2 at 0.4997 0.0000 0.7495; neighbours 6 O at 1.99–2.07 Å
Sn ×2 at 0.2509 0.0000 0.2518; neighbours 6 O at 2.00–2.08 Å
Sn ×2 at 0.4999 0.5000 0.7504; neighbours 6 O at 1.98–2.07 Å
O ×2 at 0.8972 0.5000 0.2862; neighbours 1 Fe at 1.89 Å, 1 Sn at 2.03 Å, 4 Sr at 2.63–3.01 Å
O ×2 at 0.1151 0.0000 0.7172; neighbours 1 Fe at 1.87 Å, 1 Sn at 2.07 Å, 4 Sr at 2.62–2.97 Å
O ×2 at 0.8980 0.0000 0.2816; neighbours 1 Fe at 1.85 Å, 1 Sn at 2.08 Å, 4 Sr at 2.62–3.00 Å
O ×2 at 0.1110 0.5000 0.7101; neighbours 1 Fe at 1.86 Å, 1 Sn at 2.06 Å, 4 Sr at 2.61–3.03 Å
O ×2 at 0.1049 0.5000 0.2191; neighbours 1 Fe at 1.90 Å, 1 Sn at 2.03 Å, 4 Sr at 2.64–2.97 Å
O ×2 at 0.3896 0.0000 0.7918; neighbours 1 Fe at 1.87 Å, 1 Sn at 2.07 Å, 4 Sr at 2.59–3.05 Å
O ×2 at 0.1005 0.0000 0.2157; neighbours 1 Fe at 1.85 Å, 1 Sn at 2.08 Å, 4 Sr at 2.62–3.01 Å
O ×2 at 0.3841 0.5000 0.7816; neighbours 1 Fe at 1.87 Å, 1 Sn at 2.06 Å, 4 Sr at 2.64–2.97 Å
O ×2 at 0.3579 0.5000 0.5002; neighbours 2 Sn at 1.98 Å, 4 Sr at 2.65–3.09 Å
O ×2 at 0.6471 0.0000 0.9986; neighbours 2 Sn at 1.99 Å, 4 Sr at 2.61–3.18 Å
O ×2 at 0.3508 0.0000 0.5012; neighbours 2 Sn at 1.99 Å, 4 Sr at 2.59–3.21 Å
O ×2 at 0.1438 0.0000 0.0002; neighbours 2 Sn at 1.98 Å, 4 Sr at 2.63–3.13 Å
O ×4 at 0.2502 0.2501 0.2505; neighbours 2 Sn at 2.00 Å, 4 Sr at 2.82–2.89 Å
O ×4 at 0.5001 0.7502 0.7504; neighbours 2 Sn at 2.00 Å, 4 Sr at 2.80–2.89 Å
O ×2 at 0.1447 0.5000 0.5107; neighbours 2 Fe at 1.88–2.08 Å, 4 Sr at 2.58–2.85 Å
O ×2 at 0.3576 0.0000 0.9960; neighbours 2 Fe at 1.94–1.99 Å, 4 Sr at 2.57–2.84 Å
O ×2 at 0.1479 0.0000 0.5140; neighbours 2 Fe at 1.87–2.08 Å, 4 Sr at 2.59–2.84 Å
O ×2 at 0.3496 0.5000 0.9801; neighbours 2 Fe at 1.84–2.14 Å, 4 Sr at 2.59–2.84 Å
O ×4 at 0.9996 0.2360 0.2496; neighbours 2 Fe at 1.89–2.11 Å, 4 Sr at 2.65–2.72 Å
O ×4 at 0.2505 0.7641 0.7508; neighbours 2 Fe at 1.89–2.11 Å, 4 Sr at 2.64–2.71 Å
Volume 122.2 Å³ per formula unit, formation energy −2.393 eV/atom

Li4CoFe5O12
Space group P1 (No. 1), 22 atoms in the conventional cell
Cell: a = 4.959 Å, b = 4.960 Å, c = 9.832 Å, α = 80.40 °, β = 85.23 °, γ = 60.70 °
Li ×1 at 0.6166 0.2142 0.7478; neighbours 6 O at 2.05–2.27 Å
Li ×1 at 0.9274 0.7389 0.2405; neighbours 6 O at 2.00–2.20 Å
Li ×1 at 0.9396 0.5493 0.7572; neighbours 6 O at 2.03–2.19 Å
Li ×1 at 0.2631 0.0650 0.2518; neighbours 6 O at 2.07–2.28 Å
Fe ×1 at 0.9351 0.6369 0.4990; neighbours 6 O at 1.88 Å
Fe ×1 at 0.2638 0.4670 0.9990; neighbours 6 O at 1.89–2.05 Å
Fe ×1 at 0.5942 0.8006 0.9990; neighbours 6 O at 1.96–2.06 Å
Fe ×1 at 0.2675 0.9604 0.5318; neighbours 6 O at 1.94–2.13 Å
Fe ×1 at 0.6022 0.3134 0.4670; neighbours 6 O at 1.94–2.13 Å
Co ×1 at 0.9260 0.1309 0.9990; neighbours 6 O at 1.90–1.95 Å
O ×1 at 0.6102 0.0853 0.1107; neighbours 1 Co at 1.92 Å, 2 Fe at 1.96–2.04 Å, 2 Li at 2.00–2.15 Å
O ×1 at 0.9167 0.8528 0.8873; neighbours 1 Co at 1.92 Å, 2 Fe at 1.96–2.05 Å, 2 Li at 2.05–2.09 Å
O ×1 at 0.6098 0.6966 0.3909; neighbours 3 Fe at 1.88–2.13 Å, 2 Li at 2.13–2.16 Å
O ×1 at 0.2367 0.3472 0.3912; neighbours 3 Fe at 1.89–2.12 Å, 2 Li at 2.07–2.20 Å
O ×1 at 0.9102 0.2996 0.6072; neighbours 3 Fe at 1.88–2.11 Å, 2 Li at 2.07–2.13 Å
O ×1 at 0.2601 0.5769 0.6072; neighbours 3 Fe at 1.88–2.13 Å, 2 Li at 2.12–2.18 Å
O ×1 at 0.6333 0.9261 0.6074; neighbours 3 Fe at 1.89–2.12 Å, 2 Li at 2.12–2.16 Å
O ×1 at 0.9542 0.4139 0.1055; neighbours 2 Fe at 1.89–2.06 Å, 1 Co at 1.95 Å, 2 Li at 2.09–2.20 Å
O ×1 at 0.2414 0.7695 0.1028; neighbours 1 Co at 1.90 Å, 2 Fe at 1.91–2.01 Å, 2 Li at 2.02–2.28 Å
O ×1 at 0.2445 0.1938 0.8927; neighbours 2 Fe at 1.89–2.05 Å, 1 Co at 1.94 Å, 2 Li at 2.03–2.27 Å
O ×1 at 0.5999 0.4807 0.8947; neighbours 1 Co at 1.90 Å, 2 Fe at 1.91–2.02 Å, 2 Li at 2.09–2.19 Å
O ×1 at 0.9601 0.9752 0.3914; neighbours 3 Fe at 1.88–2.11 Å, 2 Li at 2.10 Å
Volume 208.0 Å³ per formula unit, formation energy −1.690 eV/atom

* * *

## Relaxed crystal structures (±5 kJ/mol per atom)

### Ba2NdSbO6
Space group R-3 (No. 148), 30 atoms in the conventional cell
Cell: a = 6.037 Å, c = 14.680 Å
Ba ×6 at 0.0000 0.0000 0.7493; neighbours 12 O at 2.80–3.25 Å
Nd ×3 at 0.3333 0.6667 0.6667; neighbours 6 O at 2.30 Å
Sb ×3 at 0.0000 0.0000 0.5000; neighbours 6 O at 1.99 Å
O ×18 at 0.6924 0.8092 0.5778; neighbours 1 Sb at 1.99 Å, 1 Nd at 2.30 Å, 4 Ba at 2.80–3.25 Å
Volume 154.4 Å³ per formula unit, formation energy -2876 kJ/mol

### HfRhBi
Space group F-43m (No. 216), 12 atoms in the conventional cell
Cell: a = 6.511 Å
Hf ×4 at 0.0000 0.0000 0.5000; neighbours 4 Bi at 2.82 Å, 4 Rh at 2.82 Å
Bi ×4 at 0.7500 0.7500 0.2500; neighbours 4 Hf at 2.82 Å, 6 Rh at 3.26 Å
Rh ×4 at 0.2500 0.2500 0.7500; neighbours 4 Hf at 2.82 Å, 6 Bi at 3.26 Å
Volume 69.0 Å³ per formula unit, formation energy 12 kJ/mol